## Crystal structures (computed, from a machine-learned potential, ±5 kJ/mol per atom)

### NaCaAlH2OF6
Space group P2_1/c (No. 14), 48 atoms in the conventional cell
Cell: a = 5.532 Å, b = 5.501 Å, c = 16.010 Å, β = 96.24 °
Na ×4 at 0.2534 0.1349 0.7479; neighbours 8 F at 2.30–2.61 Å
Ca ×4 at 0.1891 0.6713 0.5992; neighbours 6 F at 2.29–2.44 Å, 2 O at 2.47–2.49 Å
Al ×4 at 0.7168 0.1763 0.6393; neighbours 6 F at 1.78–1.83 Å
H ×4 at 0.6928 0.6029 0.5478; neighbours 1 O at 0.97 Å
H ×4 at 0.7425 0.8192 0.4911; neighbours 1 O at 0.97 Å
O ×4 at 0.7997 0.6578 0.5072; neighbours 2 H at 0.97 Å, 2 Ca at 2.47–2.49 Å
F ×4 at 0.5526 0.4657 0.6255; neighbours 1 Al at 1.83 Å, 1 Ca at 2.31 Å, 1 Na at 2.38 Å
F ×4 at 0.9896 0.3610 0.6575; neighbours 1 Al at 1.82 Å, 1 Ca at 2.29 Å, 2 Na at 2.30–2.61 Å
F ×4 at 0.4361 0.0103 0.6266; neighbours 1 Al at 1.79 Å, 1 Ca at 2.33 Å, 1 Na at 2.38 Å
F ×4 at 0.9024 0.9100 0.6594; neighbours 1 Al at 1.80 Å, 1 Ca at 2.35 Å, 2 Na at 2.35–2.59 Å
F ×4 at 0.6822 0.1991 0.7503; neighbours 1 Al at 1.81 Å, 2 Na at 2.39–2.42 Å, 1 Ca at 2.44 Å
F ×4 at 0.7407 0.1611 0.5293; neighbours 1 Al at 1.78 Å, 1 Ca at 2.32 Å
Volume 121.1 Å³ per formula unit, formation energy -3691 kJ/mol

---

### Na10Y8Si5S7O48
Space group P1 (No. 1), 234 atoms in the conventional cell
Cell: a = 9.052 Å, b = 15.752 Å, c = 22.029 Å, α = 91.18 °, β = 90.23 °, γ = 90.49 °
Na: neighbours 5 to 9 O at 2.18–3.04 Å
Y: neighbours 6 to 8 O at 2.09–2.80 Å
Si: neighbours 4 O at 1.60–1.66 Å
S: neighbours 4 O at 1.45–1.51 Å
O: neighbours 0 to 1 S at 1.45–1.51 Å, 1 to 2 Y at 2.09–2.80 Å, 0 to 3 Na at 2.18–3.04 Å, 0 to 1 Si at 1.60–1.66 Å
Volume 1046.8 Å³ per formula unit, formation energy -20419 kJ/mol

---

### Li3CoMnO5
Space group Cm (No. 8), 40 atoms in the conventional cell
Cell: a = 12.419 Å, b = 2.858 Å, c = 9.666 Å, β = 99.94 °
Li ×2 at 0.0017 0.5000 0.5115; neighbours 6 O at 1.95–2.33 Å
Li ×2 at 0.2903 0.0000 0.8822; neighbours 6 O at 1.94–2.29 Å
Li ×2 at 0.1093 0.0000 0.3239; neighbours 6 O at 1.92–2.41 Å
Li ×2 at 0.4000 0.5000 0.6869; neighbours 6 O at 1.94–2.28 Å
Li ×2 at 0.2025 0.5000 0.1086; neighbours 6 O at 1.96–2.21 Å
Li ×2 at 0.2982 0.5000 0.3979; neighbours 6 O at 2.06–2.10 Å
Mn ×2 at 0.0004 0.0000 0.9976; neighbours 6 O at 1.87–1.92 Å
Mn ×2 at 0.3943 0.0000 0.2035; neighbours 6 O at 1.76–2.06 Å
Co ×2 at 0.0991 0.5000 0.8012; neighbours 6 O at 1.86–1.98 Å
Co ×2 at 0.2136 0.0000 0.5882; neighbours 6 O at 1.78–2.24 Å
O ×2 at 0.2380 0.5000 0.7527; neighbours 3 Co at 1.86–2.12 Å, 3 Li at 1.94–2.21 Å
O ×2 at 0.0402 0.5000 0.1283; neighbours 3 Mn at 1.91–2.06 Å, 3 Li at 2.06–2.41 Å
O ×2 at 0.3502 0.0000 0.5551; neighbours 1 Co at 1.78 Å, 5 Li at 1.94–2.10 Å
O ×2 at 0.1364 0.0000 0.9403; neighbours 1 Mn at 1.87 Å, 2 Co at 1.96 Å, 3 Li at 2.08–2.21 Å
O ×2 at 0.4436 0.5000 0.3232; neighbours 2 Mn at 1.87 Å, 4 Li at 2.06–2.33 Å
O ×2 at 0.2601 0.0000 0.2393; neighbours 1 Mn at 1.76 Å, 5 Li at 1.96–2.17 Å
O ×2 at 0.0578 0.0000 0.6754; neighbours 3 Co at 1.89–2.24 Å, 3 Li at 1.98–2.16 Å
O ×2 at 0.3617 0.5000 0.0601; neighbours 3 Mn at 1.92–1.98 Å, 3 Li at 2.11–2.29 Å
O ×2 at 0.1456 0.5000 0.4563; neighbours 4 Li at 1.92–2.07 Å, 2 Co at 2.00 Å
O ×2 at 0.4571 0.0000 0.8680; neighbours 2 Mn at 1.91 Å, 1 Co at 1.98 Å, 3 Li at 2.10–2.28 Å
Volume 84.5 Å³ per formula unit, formation energy -1858 kJ/mol

---

### CsMgP3O9
Space group Pc (No. 7), 168 atoms in the conventional cell
Cell: a = 18.183 Å, b = 12.050 Å, c = 11.953 Å, β = 96.72 °
Cs: neighbours 8 to 15 O at 2.94–4.06 Å
Mg: neighbours 6 O at 2.03–2.11 Å
P: neighbours 4 O at 1.47–1.63 Å
O: neighbours 1 to 2 P at 1.47–1.63 Å, 0 to 1 Mg at 2.03–2.11 Å, 0 to 3 Cs at 2.94–4.06 Å
Volume 216.7 Å³ per formula unit, formation energy -3633 kJ/mol

---

### ErNiGe
Space group C2/m (No. 12), 12 atoms in the conventional cell
Cell: a = 10.051 Å, b = 4.098 Å, c = 6.762 Å, β = 131.90 °
Er ×4 at 0.0507 0.5000 0.3098; neighbours 6 Ni at 2.91–3.17 Å, 6 Ge at 2.94–3.12 Å, 6 Er at 3.34–4.10 Å
Ni ×4 at 0.3303 0.5000 0.2751; neighbours 3 Ge at 2.38–2.57 Å, 1 Ni at 2.65 Å, 6 Er at 2.91–3.17 Å
Ge ×4 at 0.1693 0.0000 0.1046; neighbours 3 Ni at 2.38–2.57 Å, 1 Ge at 2.67 Å, 6 Er at 2.94–3.12 Å
Volume 51.8 Å³ per formula unit, formation energy -231 kJ/mol

---

### Lu2TeO6
Space group P321 (No. 150), 27 atoms in the conventional cell
Cell: a = 8.936 Å, c = 5.052 Å
Lu ×3 at 0.0000 0.6212 0.0000; neighbours 6 O at 2.19–2.30 Å
Lu ×3 at 0.0000 0.2845 0.5000; neighbours 6 O at 2.15–2.28 Å
Te ×2 at 0.3333 0.6667 0.4983; neighbours 6 O at 1.91 Å
Te ×1 at 0.0000 0.0000 0.0000; neighbours 6 O at 1.91 Å
O ×6 at 0.0800 0.8784 0.7868; neighbours 1 Te at 1.91 Å, 2 Lu at 2.15–2.30 Å
O ×6 at 0.2252 0.7621 0.2816; neighbours 1 Te at 1.92 Å, 2 Lu at 2.21–2.26 Å
O ×6 at 0.1316 0.5434 0.7138; neighbours 1 Te at 1.91 Å, 2 Lu at 2.19–2.28 Å
Volume 116.4 Å³ per formula unit, formation energy -2478 kJ/mol

---

### Pr2ZnGa
Space group Fm-3m (No. 225), 16 atoms in the conventional cell
Cell: a = 7.309 Å
Pr ×8 at 0.2500 0.2500 0.7500; neighbours 4 Zn at 3.16 Å, 4 Ga at 3.16 Å, 6 Pr at 3.65 Å
Zn ×4 at 0.0000 0.0000 0.5000; neighbours 8 Pr at 3.16 Å
Ga ×4 at 0.5000 0.0000 0.5000; neighbours 8 Pr at 3.16 Å
Volume 97.6 Å³ per formula unit, formation energy -199 kJ/mol

---

### AgEuTiO4
Space group Pbcm (No. 57), 28 atoms in the conventional cell
Cell: a = 12.810 Å, b = 5.286 Å, c = 5.211 Å
Eu ×4 at 0.1057 0.0172 0.7500; neighbours 9 O at 2.24–3.04 Å
Ti ×4 at 0.7339 0.0083 0.7500; neighbours 6 O at 1.76–2.57 Å
Ag ×4 at 0.4170 0.0137 0.7500; neighbours 4 O at 2.31–2.63 Å
O ×4 at 0.7614 0.7500 0.0000; neighbours 2 Ti at 1.92 Å, 2 Eu at 2.47 Å
O ×4 at 0.2165 0.7500 0.0000; neighbours 2 Ti at 1.93 Å, 2 Eu at 2.39 Å
O ×4 at 0.9332 0.9508 0.7500; neighbours 5 Eu at 2.24–3.04 Å, 1 Ti at 2.57 Å
O ×4 at 0.5974 0.0401 0.7500; neighbours 1 Ti at 1.76 Å, 4 Ag at 2.31–2.63 Å
Volume 88.2 Å³ per formula unit, formation energy -1814 kJ/mol